Relaxed crystal structures (computed, ±0.07 eV/atom)

### Ce3TlC
Space group Pm-3m (No. 221), 5 atoms in the conventional cell
Cell: a = 5.074 Å
Ce ×3 at 0.5000 0.5000 0.0000; neighbours 2 C at 2.54 Å, 14 Ce at 3.59–5.07 Å, 4 Tl at 3.59 Å
Tl ×1 at 0.0000 0.0000 0.0000; neighbours 12 Ce at 3.59 Å
C ×1 at 0.5000 0.5000 0.5000; neighbours 6 Ce at 2.54 Å
Volume 130.7 Å³ per formula unit, formation energy -0.416 eV/atom

### Ce4UC10
Space group Immm (No. 71), 30 atoms in the conventional cell
Cell: a = 3.773 Å, b = 6.372 Å, c = 18.967 Å
Ce ×4 at 0.5000 0.5000 0.5990; neighbours 10 C at 2.53–2.78 Å, 8 Ce at 3.76–4.12 Å, 4 U at 4.15 Å
Ce ×4 at 0.0000 0.0000 0.6944; neighbours 10 C at 2.55–2.80 Å, 1 U at 3.69 Å, 11 Ce at 3.77–4.26 Å
U ×2 at 0.0000 0.0000 0.5000; neighbours 10 C at 2.53–2.68 Å, 10 Ce at 3.69–4.15 Å, 2 U at 3.77 Å
C ×8 at 0.0000 0.6031 0.9058; neighbours 1 C at 1.31 Å, 3 Ce at 2.53–2.76 Å, 2 U at 2.68 Å
C ×8 at 0.0000 0.6008 0.7016; neighbours 1 C at 1.28 Å, 5 Ce at 2.55–2.80 Å
C ×4 at 0.5000 0.1028 0.0000; neighbours 1 C at 1.31 Å, 1 U at 2.53 Å, 4 Ce at 2.74 Å
Volume 228.0 Å³ per formula unit, formation energy -0.272 eV/atom

### CeU4C5
Space group I4/mmm (No. 139), 20 atoms in the conventional cell
Cell: a = 3.531 Å, c = 24.863 Å
Ce ×2 at 0.5000 0.5000 0.5000; neighbours 6 C at 2.50–2.58 Å, 10 U at 3.53–4.99 Å, 8 Ce at 3.53–4.99 Å
U ×4 at 0.0000 0.0000 0.3997; neighbours 6 C at 2.47–2.50 Å, 4 Ce at 3.53 Å, 8 U at 3.53 Å
U ×4 at 0.5000 0.5000 0.2993; neighbours 6 C at 2.41–2.50 Å, 12 U at 3.50–3.53 Å, 1 Ce at 4.99 Å
C ×4 at 0.0000 0.0000 0.3004; neighbours 6 U at 2.47–2.50 Å
C ×4 at 0.0000 0.0000 0.1037; neighbours 5 U at 2.41–2.50 Å, 1 Ce at 2.58 Å
C ×2 at 0.5000 0.5000 0.0000; neighbours 2 U at 2.49 Å, 4 Ce at 2.50 Å
Volume 155.0 Å³ per formula unit, formation energy -0.382 eV/atom

### C16Cl
Space group Pnma (No. 62), 272 atoms in the conventional cell
Cell: a = 16.618 Å, b = 14.424 Å, c = 13.149 Å
C ×8 at 0.3407 0.0117 0.5814; neighbours 3 C at 1.38–1.45 Å
C ×4 at 0.3838 0.2500 0.1744; neighbours 3 C at 1.58 Å, 1 Cl at 1.75 Å
C ×8 at 0.2772 0.0399 0.4178; neighbours 3 C at 1.40–1.45 Å
C ×4 at 0.1167 0.2500 0.4414; neighbours 3 C at 1.40–1.45 Å
C ×4 at 0.1637 0.2500 0.3528; neighbours 3 C at 1.40–1.46 Å
C ×4 at 0.4525 0.2500 0.7484; neighbours 3 C at 1.39–1.45 Å
C ×8 at 0.3357 0.0413 0.6864; neighbours 3 C at 1.39–1.45 Å
C ×8 at 0.4580 0.0924 0.6198; neighbours 3 C at 1.38–1.45 Å
C ×8 at 0.2721 0.0103 0.5219; neighbours 3 C at 1.38–1.44 Å
C ×8 at 0.4155 0.0451 0.5389; neighbours 3 C at 1.40–1.45 Å
C ×8 at 0.4757 0.1505 0.4138; neighbours 3 C at 1.40–1.46 Å
C ×8 at 0.5041 0.1696 0.5975; neighbours 3 C at 1.38–1.44 Å
C ×8 at 0.4163 0.1635 0.2355; neighbours 3 C at 1.50–1.58 Å, 1 Cl at 1.79 Å
C ×8 at 0.5113 0.1998 0.4936; neighbours 3 C at 1.40–1.45 Å
C ×8 at 0.2626 0.0712 0.7258; neighbours 3 C at 1.39–1.45 Å
C ×8 at 0.1440 0.1516 0.6880; neighbours 3 C at 1.39–1.45 Å
C ×8 at 0.1913 0.0706 0.6630; neighbours 3 C at 1.39–1.45 Å
C ×8 at 0.3504 0.0651 0.3733; neighbours 3 C at 1.40–1.46 Å
C ×4 at 0.5008 0.2500 0.6625; neighbours 3 C at 1.39–1.44 Å
C ×4 at 0.2900 0.2500 0.1941; neighbours 3 C at 1.50–1.58 Å, 1 Cl at 1.79 Å
C ×8 at 0.1111 0.1694 0.5066; neighbours 3 C at 1.38–1.45 Å
C ×8 at 0.1960 0.0404 0.5631; neighbours 3 C at 1.39–1.44 Å
C ×8 at 0.1044 0.2000 0.6112; neighbours 3 C at 1.39–1.45 Å
C ×8 at 0.4631 0.2025 0.3227; neighbours 3 C at 1.37–1.50 Å
C ×8 at 0.2053 0.1642 0.3257; neighbours 3 C at 1.40–1.46 Å
C ×8 at 0.3437 0.1207 0.2837; neighbours 3 C at 1.37–1.50 Å
C ×8 at 0.2744 0.1681 0.2610; neighbours 3 C at 1.37–1.50 Å
C ×8 at 0.1549 0.0907 0.4838; neighbours 3 C at 1.38–1.44 Å
C ×8 at 0.4085 0.0912 0.7104; neighbours 3 C at 1.39–1.45 Å
C ×8 at 0.2041 0.0898 0.3939; neighbours 3 C at 1.40–1.45 Å
C ×8 at 0.4056 0.1686 0.7734; neighbours 3 C at 1.39–1.45 Å
C ×8 at 0.2592 0.1518 0.7911; neighbours 3 C at 1.39–1.45 Å
C ×8 at 0.1858 0.2018 0.7675; neighbours 3 C at 1.39–1.45 Å
C ×8 at 0.3293 0.1997 0.8143; neighbours 3 C at 1.39–1.45 Å
C ×8 at 0.4217 0.0734 0.4372; neighbours 3 C at 1.40–1.46 Å
Cl ×4 at 0.4094 0.2500 0.0456; neighbours 1 C at 1.75 Å
Cl ×4 at 0.2264 0.2500 0.0841; neighbours 1 C at 1.79 Å
Cl ×8 at 0.4751 0.0813 0.1658; neighbours 1 C at 1.79 Å
Volume 197.0 Å³ per formula unit, formation energy 0.328 eV/atom